## Crystal structure (calculated, machine-learned potential, ±0.7 kcal/mol per atom)

Rb2BeNi2F14
Space group P1 (No. 1), 38 atoms in the conventional cell
Cell: a = 5.957 Å, b = 8.442 Å, c = 12.680 Å, α = 90.01 °, β = 90.00 °, γ = 91.93 °
Rb ×1; neighbours 9 F at 2.76–3.06 Å
Rb ×1; neighbours 12 F at 2.75–3.51 Å
Rb ×1; neighbours 9 F at 2.76–3.06 Å
Rb ×1; neighbours 12 F at 2.75–3.51 Å
Be ×1; neighbours 5 F at 1.57–1.68 Å
Be ×1; neighbours 5 F at 1.57–1.68 Å
Ni ×1; neighbours 4 F at 1.75–1.86 Å
Ni ×1; neighbours 4 F at 1.77–1.79 Å
Ni ×1; neighbours 4 F at 1.75–1.86 Å
Ni ×1; neighbours 4 F at 1.77–1.80 Å
F ×1; neighbours 1 Ni at 1.76 Å, 2 Rb at 2.77–2.96 Å
F ×1; neighbours 1 Ni at 1.77 Å, 2 Rb at 2.75–2.89 Å
F ×1; neighbours 1 Ni at 1.76 Å, 2 Rb at 2.76–2.96 Å
F ×1; neighbours 1 Ni at 1.77 Å, 2 Rb at 2.75–2.88 Å
F ×1; neighbours 1 Ni at 1.79 Å, 2 Rb at 2.97–3.00 Å
F ×1; neighbours 1 Ni at 1.76 Å, 2 Rb at 3.05–3.35 Å
F ×1; neighbours 1 Ni at 1.79 Å, 2 Rb at 2.97–3.00 Å
F ×1; neighbours 1 Ni at 1.76 Å, 2 Rb at 3.05–3.35 Å
F ×1; neighbours 1 Be at 1.58 Å, 2 Rb at 2.87–3.00 Å
F ×1; neighbours 1 Be at 1.57 Å, 2 Rb at 3.01–3.06 Å
F ×1; neighbours 1 Be at 1.58 Å, 2 Rb at 2.87–3.00 Å
F ×1; neighbours 1 Be at 1.57 Å, 2 Rb at 3.01–3.06 Å
F ×1; neighbours 1 Ni at 1.86 Å, 1 Rb at 2.92 Å
F ×1; neighbours 1 Ni at 1.79 Å, 1 Rb at 3.51 Å
F ×1; neighbours 1 Ni at 1.86 Å, 1 Rb at 2.92 Å
F ×1; neighbours 1 Ni at 1.80 Å, 1 Rb at 3.51 Å
F ×1; neighbours 1 Be at 1.67 Å, 1 Rb at 2.85 Å
F ×1; neighbours 1 Be at 1.68 Å, 1 Rb at 2.97 Å
F ×1; neighbours 1 Be at 1.67 Å, 1 Rb at 2.85 Å
F ×1; neighbours 1 Be at 1.68 Å, 1 Rb at 2.97 Å
F ×1; neighbours 1 Be at 1.63 Å
F ×1; neighbours 1 Rb at 3.09 Å
F ×1; neighbours 1 Be at 1.63 Å
F ×1; neighbours 1 Rb at 3.09 Å
F ×1; neighbours 1 Ni at 1.75 Å, 2 Rb at 2.80–3.09 Å
F ×1; neighbours 1 Ni at 1.77 Å, 2 Rb at 2.76–3.07 Å
F ×1; neighbours 1 Ni at 1.75 Å, 2 Rb at 2.80–3.09 Å
F ×1; neighbours 1 Ni at 1.77 Å, 2 Rb at 2.76–3.08 Å
Volume 318.7 Å³ per formula unit, formation energy -732 kcal/mol

## Crystal structures (±1.2 kcal/mol per atom)

### Fe10OF19
Space group Amm2 (No. 38), 60 atoms in the conventional cell
Cell: a = 3.239 Å, b = 33.201 Å, c = 6.606 Å
Fe ×2 at 0.0000 0.5000 0.4939
Fe ×2 at 0.5000 0.5000 0.0362
Fe ×4 at 0.0000 0.4008 0.9978
Fe ×4 at 0.5000 0.4001 0.4990
Fe ×4 at 0.5000 0.3004 0.9994
Fe ×4 at 0.0000 0.2999 0.4991
O ×2 at 0.0000 0.5000 0.1921
F ×2 at 0.0000 0.5000 0.8058
F ×4 at 0.0000 0.4001 0.2979
F ×4 at 0.5000 0.4407 0.9913
F ×4 at 0.5000 0.4594 0.5077
F ×4 at 0.5000 0.3603 0.0010
F ×4 at 0.0000 0.3984 0.6984
F ×4 at 0.0000 0.2998 0.1986
F ×4 at 0.0000 0.3001 0.7997
F ×4 at 0.5000 0.3398 0.4965
F ×4 at 0.5000 0.2402 0.9995
Volume 355.2 Å³ per formula unit, formation energy -1675 kcal/mol

---

### Gd3Co4Ge13
Space group Pm-3n (No. 223), 40 atoms in the conventional cell
Cell: a = 8.730 Å
Gd ×6 at 0.5000 0.0000 0.7500
Co ×8 at 0.7500 0.2500 0.7500
Ge ×2 at 0.5000 0.5000 0.5000
Ge ×24 at 0.6524 0.1969 0.5000
Volume 332.7 Å³ per formula unit, formation energy -198 kcal/mol
Same arrangement of atoms: Yb3Ir4Ge13, Lu3Rh4Ge13, Sm3Rh4Ge13, Dy3Ir4Ge13